# Crystal structures (calculated, machine-learned potential, ±0.05 eV per atom)

Yb2PdGe3
Space group Pmm2 (No. 25), 6 atoms in the conventional cell
Cell: a = 3.975 Å, b = 4.254 Å, c = 7.322 Å
Yb ×1 at 0.0000 0.5000 0.0027; neighbours 2 Pd at 3.12 Å, 10 Ge at 3.15–3.20 Å, 8 Yb at 3.97–4.27 Å
Yb ×1 at 0.0000 0.0000 0.4975; neighbours 8 Ge at 3.11–3.19 Å, 4 Pd at 3.16 Å, 8 Yb at 3.97–4.27 Å
Ge ×1 at 0.5000 0.0000 0.8384; neighbours 3 Ge at 2.43–2.49 Å, 6 Yb at 3.15–3.19 Å
Ge ×1 at 0.5000 0.0000 0.1700; neighbours 1 Ge at 2.43 Å, 2 Pd at 2.43 Å, 6 Yb at 3.11–3.16 Å
Ge ×1 at 0.5000 0.5000 0.6610; neighbours 1 Pd at 2.42 Å, 2 Ge at 2.49 Å, 6 Yb at 3.15–3.20 Å
Pd ×1 at 0.5000 0.5000 0.3303; neighbours 3 Ge at 2.42 Å, 6 Yb at 3.12–3.16 Å
Volume 123.8 Å³ per formula unit, formation energy -4.16 eV per formula unit

MgCe2S4
Space group Pca2_1 (No. 29), 56 atoms in the conventional cell
Cell: a = 13.006 Å, b = 7.818 Å, c = 12.911 Å
Ce ×4 at 0.6101 0.8841 0.6836; neighbours 6 S at 2.76–2.85 Å
Ce ×4 at 0.6264 0.3830 0.3261; neighbours 6 S at 2.76–2.84 Å
Ce ×4 at 0.6348 0.6248 0.9940; neighbours 7 S at 2.81–3.08 Å
Ce ×4 at 0.6372 0.1249 0.9939; neighbours 7 S at 2.80–3.12 Å
Mg ×4 at 0.6080 0.3787 0.6932; neighbours 6 S at 2.51–2.85 Å
Mg ×4 at 0.6237 0.8756 0.3202; neighbours 6 S at 2.50–2.77 Å
S ×4 at 0.5116 0.8823 0.8796; neighbours 1 Mg at 2.70 Å, 4 Ce at 2.83–2.97 Å
S ×4 at 0.5286 0.3815 0.1291; neighbours 1 Mg at 2.71 Å, 4 Ce at 2.84–3.01 Å
S ×4 at 0.5230 0.3654 0.8676; neighbours 2 Mg at 2.51–2.75 Å, 3 Ce at 2.82–2.98 Å
S ×4 at 0.5448 0.8678 0.1409; neighbours 2 Mg at 2.53–2.85 Å, 3 Ce at 2.85–3.01 Å
S ×4 at 0.7092 0.8732 0.4940; neighbours 1 Mg at 2.50 Å, 3 Ce at 2.77–2.81 Å
S ×4 at 0.7087 0.3758 0.5259; neighbours 1 Mg at 2.53 Å, 3 Ce at 2.79–2.85 Å
S ×4 at 0.7356 0.1272 0.7737; neighbours 2 Mg at 2.75–2.78 Å, 3 Ce at 2.76–3.12 Å
S ×4 at 0.7298 0.6284 0.7755; neighbours 2 Mg at 2.73–2.77 Å, 3 Ce at 2.76–3.08 Å
Volume 164.1 Å³ per formula unit, formation energy -15.29 eV per formula unit